# Crystal structures (computed, ±5 kJ/mol per atom)

### ZnTi2P2O8
Space group P-1 (No. 2), 52 atoms in the conventional cell
Cell: a = 4.894 Å, b = 7.954 Å, c = 15.920 Å, α = 88.90 °, β = 84.43 °, γ = 76.89 °
Ti ×2 at 0.7575 0.8037 0.0414; neighbours 7 O at 2.11–2.80 Å
Ti ×2 at 0.5884 0.6839 0.4607; neighbours 7 O at 2.12–2.70 Å
Ti ×1 at 0.5000 0.5000 0.0000; neighbours 6 O at 2.12–2.26 Å
Ti ×2 at 0.3668 0.2824 0.7389; neighbours 5 O at 2.04–2.47 Å
Ti ×1 at 0.0000 0.0000 0.5000; neighbours 6 O at 2.14–2.28 Å
Zn ×2 at 0.5276 0.1584 0.1684; neighbours 6 O at 2.03–2.31 Å
Zn ×2 at 0.9142 0.2890 0.3172; neighbours 4 O at 1.95–2.00 Å
P ×2 at 0.9510 0.4150 0.1291; neighbours 4 O at 1.53–1.55 Å
P ×2 at 0.1497 0.5944 0.3804; neighbours 4 O at 1.50–1.57 Å
P ×2 at 0.7801 0.0812 0.8776; neighbours 4 O at 1.52–1.56 Å
P ×2 at 0.5061 0.9225 0.6297; neighbours 4 O at 1.52–1.56 Å
O ×2 at 0.3087 0.6523 0.8904; neighbours 1 P at 1.55 Å, 1 Zn at 2.03 Å, 1 Ti at 2.26 Å
O ×2 at 0.3507 0.0554 0.0714; neighbours 1 P at 1.56 Å, 1 Zn at 2.11 Å, 2 Ti at 2.15–2.50 Å
O ×2 at 0.1711 0.1289 0.3839; neighbours 1 P at 1.53 Å, 1 Zn at 1.95 Å, 1 Ti at 2.28 Å
O ×2 at 0.0304 0.7449 0.4438; neighbours 1 P at 1.55 Å, 3 Ti at 2.20–2.70 Å
O ×2 at 0.8396 0.6068 0.9497; neighbours 1 P at 1.53 Å, 2 Ti at 2.11 Å
O ×2 at 0.2651 0.6419 0.2945; neighbours 1 P at 1.50 Å, 1 Ti at 2.05 Å
O ×2 at 0.3252 0.7511 0.0702; neighbours 1 P at 1.54 Å, 3 Ti at 2.25–2.80 Å
O ×2 at 0.1031 0.0371 0.8695; neighbours 1 P at 1.53 Å, 1 Zn at 2.14 Å, 1 Ti at 2.17 Å
O ×2 at 0.3727 0.4705 0.4262; neighbours 1 P at 1.53 Å, 2 Ti at 2.16–2.29 Å
O ×2 at 0.1457 0.3920 0.8508; neighbours 1 P at 1.53 Å, 2 Ti at 2.09–2.30 Å
O ×2 at 0.3918 0.8276 0.7070; neighbours 1 P at 1.56 Å, 2 Zn at 2.00–2.07 Å
O ×2 at 0.8860 0.5215 0.3646; neighbours 1 P at 1.57 Å, 1 Zn at 1.98 Å, 2 Ti at 2.22–2.47 Å
O ×2 at 0.0951 0.3114 0.2020; neighbours 1 P at 1.54 Å, 2 Zn at 1.98–2.21 Å
O ×2 at 0.5866 0.8824 0.3610; neighbours 1 P at 1.52 Å, 2 Ti at 2.04–2.22 Å
O ×2 at 0.6180 0.1265 0.4485; neighbours 1 P at 1.53 Å, 2 Ti at 2.12–2.14 Å
O ×2 at 0.6553 0.0791 0.7939; neighbours 1 P at 1.52 Å, 1 Ti at 2.13 Å, 1 Zn at 2.31 Å
Volume 150.2 Å³ per formula unit, formation energy -3041 kJ/mol

---

### Ti2ReIr
Space group Fm-3m (No. 225), 16 atoms in the conventional cell
Cell: a = 6.176 Å
Ti ×8 at 0.2500 0.7500 0.2500; neighbours 4 Ir at 2.67 Å, 4 Re at 2.67 Å, 6 Ti at 3.09 Å
Re ×4 at 0.5000 0.0000 0.0000; neighbours 8 Ti at 2.67 Å, 6 Ir at 3.09 Å
Ir ×4 at 0.0000 0.0000 0.0000; neighbours 8 Ti at 2.67 Å, 6 Re at 3.09 Å
Volume 58.9 Å³ per formula unit, formation energy -275 kJ/mol